# Crystal structures (calculated, ±3 kJ/mol per atom)

### ZnTi4O6
Space group Cmcm (No. 63), 44 atoms in the conventional cell
Cell: a = 2.932 Å, b = 9.738 Å, c = 14.973 Å
Ti ×8 at 0.5000 0.3512 0.5403; neighbours 6 O at 2.03–2.16 Å, 3 Ti at 2.74–2.79 Å
Ti ×8 at 0.0000 0.3991 0.1316; neighbours 6 O at 1.99–2.20 Å, 1 Ti at 2.79 Å
Zn ×4 at 0.5000 0.1536 0.2500; neighbours 6 O at 2.08–2.26 Å
O ×4 at 0.5000 0.0000 0.0000; neighbours 6 Ti at 2.15–2.20 Å
O ×8 at 0.0000 0.0422 0.3396; neighbours 3 Ti at 2.07 Å, 2 Zn at 2.26 Å
O ×8 at 0.5000 0.2677 0.4064; neighbours 5 Ti at 2.03–2.16 Å
O ×4 at 0.0000 0.3053 0.2500; neighbours 2 Ti at 1.99 Å, 2 Zn at 2.08 Å
Volume 106.9 Å³ per formula unit, formation energy -2817 kJ/mol

### ZnTi5O7
Space group Cmcm (No. 63), 52 atoms in the conventional cell
Cell: a = 2.888 Å, b = 9.817 Å, c = 17.827 Å
Ti ×8 at 0.0000 0.2844 0.5669; neighbours 6 O at 2.07–2.19 Å, 6 Ti at 2.83–2.89 Å
Ti ×8 at 0.0000 0.4578 0.1529; neighbours 6 O at 1.97–2.09 Å, 2 Ti at 2.89 Å
Ti ×4 at 0.0000 0.0000 0.5000; neighbours 6 O at 2.13–2.16 Å, 6 Ti at 2.83–2.89 Å
Zn ×4 at 0.5000 0.2914 0.7500; neighbours 6 O at 2.10–2.22 Å
O ×8 at 0.5000 0.1336 0.9527; neighbours 6 Ti at 2.09–2.19 Å
O ×8 at 0.0000 0.1884 0.8256; neighbours 3 Ti at 2.07–2.14 Å, 2 Zn at 2.22 Å
O ×8 at 0.5000 0.4131 0.8889; neighbours 5 Ti at 2.06–2.16 Å
O ×4 at 0.0000 0.4469 0.7500; neighbours 2 Ti at 1.97 Å, 2 Zn at 2.10 Å
Volume 126.3 Å³ per formula unit, formation energy -3305 kJ/mol